Relaxed crystal structures (calculated, ±0.03 eV per atom)

GaN5O14
Space group I-4 (No. 82), 40 atoms in the conventional cell
Cell: a = 9.187 Å, c = 5.799 Å
Ga ×2 at 0.5000 0.0000 0.7500; neighbours 4 O at 1.87 Å
N ×8 at 0.8414 0.3402 0.9560; neighbours 3 O at 1.21–1.33 Å
N ×2 at 0.0000 0.0000 0.0000; neighbours 2 O at 1.12 Å
O ×8 at 0.0414 0.2810 0.5545; neighbours 1 N at 1.22 Å
O ×8 at 0.2283 0.1985 0.1332; neighbours 1 N at 1.21 Å
O ×8 at 0.0357 0.6681 0.0777; neighbours 1 N at 1.33 Å, 1 Ga at 1.87 Å
O ×4 at 0.0000 0.0000 0.8077; neighbours 1 N at 1.12 Å
Volume 244.7 Å³ per formula unit, formation energy −8.06 eV per formula unit

GaN5O14
Space group C2 (No. 5), 40 atoms in the conventional cell
Cell: a = 13.010 Å, b = 5.793 Å, c = 8.824 Å, β = 132.30 °
Ga ×2 at 0.5000 0.5114 0.5000; neighbours 6 O at 1.89–2.17 Å
N ×4 at 0.6667 0.2015 0.8197; neighbours 3 O at 1.22–1.32 Å
N ×4 at 0.8682 0.2880 0.5278; neighbours 3 O at 1.19–1.31 Å
N ×2 at 0.0000 0.1431 0.0000; neighbours 2 O at 1.11 Å
O ×4 at 0.6586 0.3239 0.6855; neighbours 1 N at 1.32 Å, 1 Ga at 1.89 Å
O ×4 at 0.0619 0.6770 0.7922; neighbours 1 N at 1.22 Å
O ×4 at 0.7802 0.1203 0.9613; neighbours 1 N at 1.22 Å
O ×4 at 0.9533 0.1253 0.6567; neighbours 1 N at 1.31 Å, 1 Ga at 1.96 Å
O ×4 at 0.3535 0.7959 0.3715; neighbours 1 N at 1.26 Å, 1 Ga at 2.17 Å
O ×4 at 0.8122 0.4118 0.5617; neighbours 1 N at 1.19 Å
O ×2 at 0.0000 0.3354 0.0000; neighbours 1 N at 1.11 Å
O ×2 at 0.0000 0.9506 0.0000; neighbours 1 N at 1.12 Å
Volume 245.9 Å³ per formula unit, formation energy −8.12 eV per formula unit

Ga3NO3
Space group P6_3/m (No. 176), 14 atoms in the conventional cell
Cell: a = 8.197 Å, c = 3.102 Å
Ga ×6 at 0.7637 0.5878 0.7500; neighbours 1 N at 1.82 Å, 3 O at 1.88 Å
N ×2 at 0.6667 0.3333 0.7500; neighbours 3 Ga at 1.82 Å
O ×6 at 0.7096 0.6813 0.2500; neighbours 3 Ga at 1.88 Å
Volume 90.2 Å³ per formula unit, formation energy −11.94 eV per formula unit

---

Relaxed crystal structure (±0.03 eV/atom)

Ga3NO3
Space group Pm (No. 6), 28 atoms in the conventional cell
Cell: a = 7.969 Å, b = 6.325 Å, c = 8.106 Å, β = 119.31 °
Ga ×2 at 0.8352 0.2562 0.2372
Ga ×1 at 0.5920 0.0000 0.8306
Ga ×1 at 0.5995 0.5000 0.8316
Ga ×1 at 0.2387 0.5000 0.4118
Ga ×1 at 0.2402 0.0000 0.4066
Ga ×2 at 0.7575 0.7437 0.5889
Ga ×2 at 0.3968 0.7507 0.1600
Ga ×1 at 0.1668 0.5000 0.7742
Ga ×1 at 0.1682 0.0000 0.7747
N ×1 at 0.9744 0.5000 0.2906
N ×1 at 0.7040 0.5000 0.6746
N ×1 at 0.3221 0.5000 0.0316
N ×1 at 0.3129 0.0000 0.0306
O ×1 at 0.9722 0.0000 0.2891
O ×2 at 0.6629 0.7552 0.9714
O ×2 at 0.3272 0.2480 0.3583
O ×1 at 0.3311 0.0000 0.6649
O ×1 at 0.3342 0.5000 0.6730
O ×2 at 0.6663 0.7647 0.3312
O ×1 at 0.7039 0.0000 0.6738
O ×2 at 0.0245 0.7532 0.6738
Volume 89.1 Å³ per formula unit, formation energy -1.743 eV/atom